Relaxed crystal structures (computed, ±0.03 eV per atom)

### Lu5Re2O12
Space group C2 (No. 5), 38 atoms in the conventional cell
Cell: a = 12.132 Å, b = 5.562 Å, c = 7.334 Å, β = 107.85 °
Lu ×4 at 0.1975 0.5021 0.3601
Lu ×4 at 0.1862 0.5000 0.8238
Lu ×2 at 0.5000 0.5013 0.5000
Re ×2 at 0.0000 0.7830 0.0000
Re ×2 at 0.5000 0.7143 0.0000
O ×4 at 0.0024 0.0018 0.7926
O ×4 at 0.3317 0.2430 0.9134
O ×4 at 0.1659 0.2532 0.0872
O ×4 at 0.4992 0.9983 0.8188
O ×4 at 0.1527 0.2532 0.5711
O ×4 at 0.3467 0.2490 0.4271
Volume 235.5 Å³ per formula unit, formation energy -60.62 eV per formula unit

---

### LuRhO3
Space group Pnma (No. 62), 20 atoms in the conventional cell
Cell: a = 5.660 Å, b = 7.474 Å, c = 5.154 Å
Lu ×4 at 0.0848 0.2500 0.0304
Rh ×4 at 0.0000 0.0000 0.5000
O ×4 at 0.4436 0.2500 0.8605
O ×8 at 0.3117 0.0644 0.3246
Volume 54.5 Å³ per formula unit, formation energy -12.28 eV per formula unit

---

### Lu2Ru2O7
Space group Fd-3m (No. 227), 88 atoms in the conventional cell, origin choice 2
Cell: a = 10.011 Å
Lu ×16 at 0.7500 0.2500 0.5000
Ru ×16 at 0.5000 0.0000 0.0000
O ×48 at 0.3750 0.1613 0.3750
O ×8 at 0.6250 0.1250 0.6250
Volume 125.4 Å³ per formula unit, formation energy -26.25 eV per formula unit
Same arrangement of atoms: Er2Ti2O7, Co2Y2O7, Ce2Zr2O7, Y2Zr2O7